Crystal structures (calculated, ±0.05 eV/atom)

### MgHo2Os
Space group Fm-3m (No. 225), 16 atoms in the conventional cell
Cell: a = 6.981 Å
Ho ×8 at 0.2500 0.2500 0.2500; neighbours 4 Os at 3.02 Å, 4 Mg at 3.02 Å, 6 Ho at 3.49 Å
Mg ×4 at 0.5000 0.0000 0.0000; neighbours 8 Ho at 3.02 Å, 6 Os at 3.49 Å
Os ×4 at 0.0000 0.5000 0.5000; neighbours 8 Ho at 3.02 Å, 6 Mg at 3.49 Å
Volume 85.0 Å³ per formula unit, formation energy -0.158 eV/atom
Same arrangement of atoms: NiCuAl2, MnFe2Si, ZrRu2Sn, YbAg2Sn

### Mg2PrHo
Space group Fm-3m (No. 225), 16 atoms in the conventional cell
Cell: a = 7.620 Å
Pr ×4 at 0.0000 0.5000 0.0000; neighbours 8 Mg at 3.30 Å, 6 Ho at 3.81 Å
Ho ×4 at 0.0000 0.5000 0.5000; neighbours 8 Mg at 3.30 Å, 6 Pr at 3.81 Å
Mg ×8 at 0.2500 0.2500 0.7500; neighbours 4 Ho at 3.30 Å, 4 Pr at 3.30 Å
Volume 110.6 Å³ per formula unit, formation energy -0.113 eV/atom
Same arrangement of atoms: Mg2YbCe, Mg2LaEr, CaAcIn2, ScAuZn2

### MgHo4Rh
Space group F-43m (No. 216), 96 atoms in the conventional cell
Cell: a = 13.546 Å
Ho ×24 at 0.1878 0.5000 0.0000; neighbours 2 Rh at 2.78 Å, 2 Mg at 3.50 Å, 10 Ho at 3.60–3.64 Å
Ho ×24 at 0.5642 0.2500 0.7500; neighbours 2 Mg at 3.27 Å, 2 Rh at 3.48 Å, 10 Ho at 3.48–3.60 Å
Ho ×16 at 0.3467 0.3467 0.8467; neighbours 3 Rh at 2.79 Å, 3 Mg at 3.46 Å, 9 Ho at 3.48–3.71 Å
Mg ×16 at 0.0798 0.0798 0.0798; neighbours 3 Mg at 3.06 Å, 9 Ho at 3.27–3.50 Å
Rh ×16 at 0.6413 0.1413 0.1413; neighbours 9 Ho at 2.78–3.48 Å
Volume 155.4 Å³ per formula unit, formation energy -0.388 eV/atom
Same arrangement of atoms: Tb4PtCd, MgDy4Ir, Ho4RhIn, Ho4RhCd

### MgHoRh2
Space group Fm-3m (No. 225), 16 atoms in the conventional cell
Cell: a = 6.472 Å
Ho ×4 at 0.0000 0.0000 0.0000; neighbours 8 Rh at 2.80 Å, 6 Mg at 3.24 Å, 12 Ho at 4.58 Å
Mg ×4 at 0.5000 0.0000 0.0000; neighbours 8 Rh at 2.80 Å, 6 Ho at 3.24 Å
Rh ×8 at 0.7500 0.2500 0.2500; neighbours 4 Ho at 2.80 Å, 4 Mg at 2.80 Å, 6 Rh at 3.24 Å
Volume 67.8 Å³ per formula unit, formation energy -0.707 eV/atom
Same arrangement of atoms: YPt2Cd

### MgHo4Ru
Space group F-43m (No. 216), 96 atoms in the conventional cell
Cell: a = 13.534 Å
Ho ×16 at 0.0946 0.5946 0.0946; neighbours 3 Ru at 2.80 Å, 9 Ho at 3.44–3.65 Å, 3 Mg at 3.50 Å
Ho ×24 at 0.4380 0.2500 0.2500; neighbours 2 Ru at 2.74 Å, 2 Mg at 3.50 Å, 10 Ho at 3.58–3.65 Å
Ho ×24 at 0.3105 0.5000 0.0000; neighbours 2 Mg at 3.27 Å, 2 Ru at 3.44 Å, 10 Ho at 3.44–3.63 Å
Mg ×16 at 0.8296 0.3296 0.3296; neighbours 3 Mg at 3.05 Å, 9 Ho at 3.27–3.50 Å
Ru ×16 at 0.3887 0.3887 0.3887; neighbours 9 Ho at 2.74–3.44 Å
Volume 155.0 Å³ per formula unit, formation energy -0.230 eV/atom
Same arrangement of atoms: MgY4Co, MgGd4Rh, MgY4Ni, MgTm4Ni

### MgHo2Ru
Space group Fm-3m (No. 225), 16 atoms in the conventional cell
Cell: a = 7.006 Å
Ho ×8 at 0.7500 0.7500 0.2500; neighbours 4 Ru at 3.03 Å, 4 Mg at 3.03 Å, 6 Ho at 3.50 Å
Mg ×4 at 0.5000 0.5000 0.5000; neighbours 8 Ho at 3.03 Å, 6 Ru at 3.50 Å
Ru ×4 at 0.0000 0.0000 0.0000; neighbours 8 Ho at 3.03 Å, 6 Mg at 3.50 Å
Volume 86.0 Å³ per formula unit, formation energy -0.204 eV/atom
Same arrangement of atoms: LiIrGa2, Ta2NbRh, ScAu2Al, TaRh2Cu

### MgHoS3
Space group P-1 (No. 2), 10 atoms in the conventional cell
Cell: a = 5.576 Å, b = 6.789 Å, c = 6.851 Å, α = 62.12 °, β = 83.72 °, γ = 65.93 °
Ho ×2 at 0.2083 0.8438 0.8081; neighbours 7 S at 2.68–3.24 Å
Mg ×2 at 0.3361 0.3341 0.4989; neighbours 6 S at 2.55–2.57 Å
S ×2 at 0.9791 0.7049 0.1991; neighbours 2 Mg at 2.55 Å, 2 Ho at 2.75–2.78 Å
S ×2 at 0.5402 0.6008 0.1952; neighbours 2 Mg at 2.55 Å, 2 Ho at 2.77 Å
S ×2 at 0.7424 0.9255 0.6447; neighbours 2 Mg at 2.57 Å, 3 Ho at 2.68–3.24 Å
Volume 104.1 Å³ per formula unit, formation energy -1.604 eV/atom

### MgHo2S4
Space group Fd-3m (No. 227), 56 atoms in the conventional cell, origin choice 2
Cell: a = 11.050 Å
Ho ×16 at 0.2500 0.0000 0.2500; neighbours 6 S at 2.71 Å
Mg ×8 at 0.3750 0.3750 0.3750; neighbours 4 S at 2.48 Å
S ×32 at 0.2547 0.7547 0.2547; neighbours 1 Mg at 2.48 Å, 3 Ho at 2.71 Å
Volume 168.6 Å³ per formula unit, formation energy -2.187 eV/atom
Same arrangement of atoms: Ni2FeO4, CrIn2S4, ZnSb2N4, CuCr2Se4

Crystal structure (±0.7 kcal/mol per atom)

### MgHo4S7
Space group Cm (No. 8), 24 atoms in the conventional cell
Cell: a = 12.487 Å, b = 3.767 Å, c = 11.355 Å, β = 105.37 °
Ho ×2; neighbours 8 S at 2.69–3.55 Å
Ho ×2; neighbours 8 S at 2.68–3.64 Å
Ho ×2; neighbours 6 S at 2.63–2.70 Å
Ho ×2; neighbours 6 S at 2.64–2.75 Å
Mg ×2; neighbours 6 S at 2.52–2.64 Å
S ×2; neighbours 1 Mg at 2.64 Å, 4 Ho at 2.75–2.87 Å
S ×2; neighbours 2 Mg at 2.64 Å, 3 Ho at 2.68–2.83 Å
S ×2; neighbours 5 Ho at 2.70–2.97 Å
S ×2; neighbours 5 Ho at 2.70–3.06 Å
S ×2; neighbours 1 Mg at 2.52 Å, 3 Ho at 2.63–2.69 Å
S ×2; neighbours 4 Ho at 2.66–2.68 Å
S ×2; neighbours 2 Mg at 2.61 Å, 4 Ho at 2.64–3.64 Å
Volume 257.5 Å³ per formula unit, formation energy -628 kcal/mol